## Crystal structures (computed, machine-learned potential, ±0.03 eV/atom)

Ho2Au5F21
Space group P-1 (No. 2), 56 atoms in the conventional cell
Cell: a = 7.814 Å, b = 8.953 Å, c = 11.779 Å, α = 89.07 °, β = 87.43 °, γ = 87.42 °
Ho ×2; neighbours 9 F at 2.14–2.48 Å
Ho ×2; neighbours 9 F at 2.14–2.39 Å
Au ×2; neighbours 4 F at 1.89–1.95 Å
Au ×2; neighbours 4 F at 1.91 Å
Au ×2; neighbours 4 F at 1.89–1.94 Å
Au ×2; neighbours 4 F at 1.91 Å
Au ×2; neighbours 4 F at 1.89–1.94 Å
F ×2; neighbours 1 Au at 1.92 Å, 1 Ho at 2.28 Å
F ×2; neighbours 1 Au at 1.94 Å, 1 Ho at 2.27 Å
F ×2; neighbours 1 Au at 1.92 Å, 1 Ho at 2.31 Å
F ×2; neighbours 1 Au at 1.89 Å
F ×2; neighbours 1 Au at 1.91 Å, 1 Ho at 2.31 Å
F ×1; neighbours 2 Ho at 2.14 Å
F ×2; neighbours 1 Au at 1.92 Å, 1 Ho at 2.28 Å
F ×2; neighbours 1 Au at 1.92 Å, 1 Ho at 2.30 Å
F ×1; neighbours 2 Ho at 2.14 Å
F ×2; neighbours 1 Au at 1.89 Å
F ×2; neighbours 1 Au at 1.93 Å, 1 Ho at 2.25 Å
F ×2; neighbours 1 Au at 1.95 Å, 1 Ho at 2.25 Å
F ×2; neighbours 1 Au at 1.92 Å, 1 Ho at 2.33 Å
F ×2; neighbours 1 Au at 1.89 Å
F ×2; neighbours 1 Au at 1.93 Å, 1 Ho at 2.48 Å
F ×2; neighbours 1 Au at 1.91 Å, 1 Ho at 2.38 Å
F ×2; neighbours 1 Au at 1.91 Å, 1 Ho at 2.28 Å
F ×2; neighbours 1 Au at 1.94 Å, 1 Ho at 2.27 Å
F ×2; neighbours 1 Au at 1.92 Å, 1 Ho at 2.39 Å
F ×2; neighbours 1 Au at 1.91 Å, 1 Ho at 2.38 Å
F ×2; neighbours 1 Au at 1.93 Å, 1 Ho at 2.37 Å
F ×2; neighbours 1 Au at 1.89 Å
Volume 411.2 Å³ per formula unit, formation energy -1.982 eV/atom

---

K2InAuF6
Space group Fm-3m (No. 225), 40 atoms in the conventional cell
Cell: a = 8.915 Å
K ×8; neighbours 12 F at 3.16 Å
In ×4; neighbours 6 F at 2.05 Å
Au ×4; neighbours 6 F at 2.41 Å
F ×24; neighbours 1 In at 2.05 Å, 1 Au at 2.41 Å, 4 K at 3.16 Å
Volume 177.1 Å³ per formula unit, formation energy -2.294 eV/atom
Same arrangement of atoms: Cs2RbTlCl6, Ba2YZrO6, RbK2SbCl6, Rb2AgIrF6

---

K2AuIrF6
Space group Fm-3m (No. 225), 40 atoms in the conventional cell
Cell: a = 8.755 Å
K ×8; neighbours 12 F at 3.10 Å
Ir ×4; neighbours 6 F at 2.00 Å
Au ×4; neighbours 6 F at 2.38 Å
F ×24; neighbours 1 Ir at 2.00 Å, 1 Au at 2.38 Å, 4 K at 3.10 Å
Volume 167.8 Å³ per formula unit, formation energy -1.798 eV/atom
Same arrangement of atoms: Rb2LiDyCl6, K2CuCeBr6, Eu2FeHfO6, K2AgYF6

---

Rb2AuIrF6
Space group Fm-3m (No. 225), 40 atoms in the conventional cell
Cell: a = 8.803 Å
Rb ×8; neighbours 12 F at 3.12 Å
Ir ×4; neighbours 6 F at 2.01 Å
Au ×4; neighbours 6 F at 2.40 Å
F ×24; neighbours 1 Ir at 2.01 Å, 1 Au at 2.40 Å, 4 Rb at 3.12 Å
Volume 170.5 Å³ per formula unit, formation energy -1.842 eV/atom
Same arrangement of atoms: Cs2KNdBr6, Sr2GaVO6, Rb2TlScI6, Cs2HgGaBr6

---

K3AuF6
Space group Fm-3m (No. 225), 40 atoms in the conventional cell
Cell: a = 9.017 Å
K ×8; neighbours 12 F at 3.19 Å
K ×4; neighbours 6 F at 2.43 Å
Au ×4; neighbours 6 F at 2.08 Å
F ×24; neighbours 1 Au at 2.08 Å, 5 K at 2.43–3.19 Å
Volume 183.3 Å³ per formula unit, formation energy -2.120 eV/atom
Same arrangement of atoms: Na3CoF6, Rb3LaCl6, Rb3InCl6, K3GaF6

---

K3AuF6
Space group P-1 (No. 2), 10 atoms in the conventional cell
Cell: a = 6.755 Å, b = 6.831 Å, c = 6.897 Å, α = 76.33 °, β = 85.93 °, γ = 72.93 °
K ×1; neighbours 4 F at 2.50–2.79 Å
K ×1; neighbours 6 F at 2.53–2.97 Å
K ×1; neighbours 6 F at 2.54–2.79 Å
Au ×1; neighbours 4 F at 1.93 Å
F ×2; neighbours 1 Au at 1.93 Å, 3 K at 2.79–2.97 Å
F ×2; neighbours 3 K at 2.50–2.54 Å
F ×2; neighbours 1 Au at 1.93 Å, 2 K at 2.74–2.76 Å
Volume 295.6 Å³ per formula unit, formation energy -2.126 eV/atom